## Crystal structures (calculated, machine-learned potential, ±0.03 eV per atom)

### Zn2FeSbO6
Space group P2_1/m (No. 11), 20 atoms in the conventional cell
Cell: a = 5.170 Å, b = 7.567 Å, c = 5.240 Å, β = 90.26 °
Zn ×2 at 0.4884 0.7500 0.4461; neighbours 4 O at 2.03–2.09 Å
Zn ×2 at 0.9809 0.7500 0.9785; neighbours 4 O at 1.98–2.18 Å
Fe ×2 at 0.5000 0.5000 0.0000; neighbours 6 O at 2.00–2.03 Å
Sb ×2 at 0.0000 0.5000 0.5000; neighbours 6 O at 1.94–2.05 Å
O ×4 at 0.6804 0.4337 0.3257; neighbours 1 Sb at 1.95 Å, 1 Fe at 2.00 Å, 1 Zn at 2.03 Å
O ×4 at 0.8322 0.0659 0.8168; neighbours 1 Sb at 1.94 Å, 1 Zn at 2.00 Å, 1 Fe at 2.03 Å
O ×2 at 0.1297 0.2500 0.4241; neighbours 2 Sb at 2.05 Å, 2 Zn at 2.09–2.18 Å
O ×2 at 0.6118 0.7500 0.0749; neighbours 2 Zn at 1.98–2.05 Å, 2 Fe at 2.02 Å
Volume 102.5 Å³ per formula unit, formation energy -16.94 eV per formula unit

### ScFe3O8
Space group Immm (No. 71), 24 atoms in the conventional cell
Cell: a = 5.819 Å, b = 6.268 Å, c = 6.592 Å
Sc ×2 at 0.5000 0.0000 0.5000; neighbours 6 O at 2.03–2.09 Å
Fe ×4 at 0.7434 0.0000 0.0000; neighbours 6 O at 1.86–1.90 Å
Fe ×2 at 0.5000 0.5000 0.0000; neighbours 6 O at 1.83–2.13 Å
O ×4 at 0.5000 0.5000 0.3229; neighbours 3 Fe at 1.90–2.13 Å
O ×4 at 0.5000 0.0000 0.8174; neighbours 2 Fe at 1.86 Å, 1 Sc at 2.09 Å
O ×8 at 0.7719 0.2020 0.5000; neighbours 2 Fe at 1.83–1.87 Å, 1 Sc at 2.03 Å
Volume 120.2 Å³ per formula unit, formation energy -20.32 eV per formula unit

### ScFeO3
Space group P6_3cm (No. 185), 30 atoms in the conventional cell
Cell: a = 5.740 Å, c = 11.538 Å
Sc ×4 at 0.6667 0.3333 0.7380; neighbours 7 O at 2.13–2.47 Å
Sc ×2 at 0.0000 0.0000 0.7766; neighbours 7 O at 2.13–2.31 Å
Fe ×6 at 0.6662 0.6662 0.0034; neighbours 5 O at 1.93–1.96 Å
O ×6 at 0.6937 0.6937 0.1724; neighbours 1 Fe at 1.96 Å, 3 Sc at 2.13 Å
O ×6 at 0.6386 0.6386 0.8366; neighbours 1 Fe at 1.93 Å, 3 Sc at 2.16–2.19 Å
O ×4 at 0.6667 0.3333 0.5243; neighbours 3 Fe at 1.93 Å, 1 Sc at 2.47 Å
O ×2 at 0.0000 0.0000 0.9765; neighbours 3 Fe at 1.94 Å, 1 Sc at 2.31 Å
Volume 54.9 Å³ per formula unit, formation energy -14.20 eV per formula unit
Same arrangement of atoms: YInO3, HoInO3, LiMnF3, GdInO3

### ScFeO3
Space group P6_3/mmc (No. 194), 10 atoms in the conventional cell
Cell: a = 3.296 Å, c = 11.829 Å
Sc ×2 at 0.0000 0.0000 0.5000; neighbours 6 O at 2.14 Å
Fe ×2 at 0.6667 0.3333 0.2500; neighbours 5 O at 1.90–1.98 Å
O ×2 at 0.0000 0.0000 0.7500; neighbours 3 Fe at 1.90 Å
O ×4 at 0.6667 0.3333 0.0825; neighbours 1 Fe at 1.98 Å, 3 Sc at 2.14 Å
Volume 55.7 Å³ per formula unit, formation energy -14.16 eV per formula unit
Same arrangement of atoms: InFeO3

## Crystal structures (±0.03 eV/atom)

Sm3Sc2Fe3O12
Space group Ia-3d (No. 230), 160 atoms in the conventional cell
Cell: a = 12.637 Å
Sm ×24 at 0.1250 0.0000 0.2500
Sc ×16 at 0.5000 0.5000 0.5000
Fe ×24 at 0.8750 0.5000 0.7500
O ×96 at 0.5968 0.6925 0.7781
Volume 252.3 Å³ per formula unit, formation energy -3.115 eV/atom
Same arrangement of atoms: Li3Dy3Te2O12, Mn3Cr2Si3O12, Cd3Ga2Ge3O12, Al2W3Si3O12

---

FeSe3O9
Space group P2_1/c (No. 14), 52 atoms in the conventional cell
Cell: a = 7.876 Å, b = 11.535 Å, c = 11.629 Å, β = 131.05 °
Fe ×4 at 0.5947 0.1812 0.8251
Se ×4 at 0.7485 0.3356 0.6633
Se ×4 at 0.1283 0.1780 0.1504
Se ×4 at 0.6815 0.0263 0.4230
O ×4 at 0.5918 0.2405 0.6588
O ×4 at 0.6122 0.3894 0.4930
O ×4 at 0.8533 0.4334 0.7916
O ×4 at 0.2554 0.3014 0.1747
O ×4 at 0.9282 0.1692 0.9626
O ×4 at 0.9678 0.2436 0.2029
O ×4 at 0.6063 0.1647 0.4001
O ×4 at 0.4546 0.9757 0.2534
O ×4 at 0.6163 0.9833 0.5399
Volume 199.2 Å³ per formula unit, formation energy -0.882 eV/atom

---

Fe3Se3O10
Space group P-1 (No. 2), 32 atoms in the conventional cell
Cell: a = 8.075 Å, b = 8.119 Å, c = 8.212 Å, α = 70.21 °, β = 62.77 °, γ = 70.32 °
Fe ×2 at 0.6549 0.5412 0.2864
Fe ×2 at 0.7338 0.3621 0.9064
Fe ×1 at 0.5000 0.0000 0.0000
Fe ×1 at 0.0000 0.5000 0.5000
Se ×2 at 0.5824 0.7298 0.7256
Se ×2 at 0.8207 0.8411 0.2005
Se ×2 at 0.7975 0.1809 0.5430
O ×2 at 0.4534 0.8031 0.9299
O ×2 at 0.5983 0.3449 0.5218
O ×2 at 0.8691 0.2841 0.6410
O ×2 at 0.7960 0.6156 0.7363
O ×2 at 0.7996 0.6460 0.3748
O ×2 at 0.6872 0.7942 0.1146
O ×2 at 0.0419 0.7985 0.0440
O ×2 at 0.8590 0.4230 0.1699
O ×2 at 0.7007 0.0232 0.7199
O ×2 at 0.4860 0.5387 0.8204
Volume 219.8 Å³ per formula unit, formation energy -1.106 eV/atom

---

FeSe2O6
Space group P2_1/c (No. 14), 36 atoms in the conventional cell
Cell: a = 6.420 Å, b = 9.768 Å, c = 8.096 Å, β = 90.95 °
Fe ×4 at 0.5494 0.4934 0.8013
Se ×4 at 0.9377 0.0894 0.7086
Se ×4 at 0.4126 0.2887 0.5154
O ×4 at 0.7623 0.9653 0.7366
O ×4 at 0.9847 0.1729 0.8789
O ×4 at 0.1493 0.0093 0.6393
O ×4 at 0.6031 0.3783 0.6139
O ×4 at 0.5297 0.1285 0.5044
O ×4 at 0.4515 0.3334 0.3179
Volume 126.9 Å³ per formula unit, formation energy -0.933 eV/atom

---

FeSeO5
Space group P2_1/c (No. 14), 28 atoms in the conventional cell
Cell: a = 6.117 Å, b = 8.599 Å, c = 8.838 Å, β = 128.80 °
Fe ×4 at 0.3087 0.6431 0.4506
Se ×4 at 0.3003 0.3766 0.6985
O ×4 at 0.3691 0.4165 0.5362
O ×4 at 0.9517 0.3417 0.5067
O ×4 at 0.4165 0.1947 0.7694
O ×4 at 0.2739 0.8262 0.3750
O ×4 at 0.0653 0.6006 0.2112
Volume 90.6 Å³ per formula unit, formation energy -0.613 eV/atom

---

FeSe4O10
Space group P1 (No. 1), 30 atoms in the conventional cell
Cell: a = 6.001 Å, b = 6.820 Å, c = 9.992 Å, α = 90.08 °, β = 90.55 °, γ = 91.04 °
Fe ×1 at 0.9815 0.5121 0.6111
Fe ×1 at 0.0061 0.9998 0.0939
Se ×1 at 0.7702 0.1456 0.8032
Se ×1 at 0.7508 0.3241 0.3176
Se ×1 at 0.7378 0.6292 0.9989
Se ×1 at 0.6418 0.8411 0.4808
Se ×1 at 0.2718 0.1653 0.4576
Se ×1 at 0.2941 0.3761 0.9847
Se ×1 at 0.2083 0.6787 0.3227
Se ×1 at 0.2244 0.8781 0.8021
O ×1 at 0.4278 0.2968 0.8530
O ×1 at 0.1084 0.8236 0.9494
O ×1 at 0.0068 0.0198 0.7261
O ×1 at 0.1463 0.4726 0.2539
O ×1 at 0.8468 0.1606 0.9635
O ×1 at 0.8354 0.3239 0.4781
O ×1 at 0.8734 0.1283 0.2599
O ×1 at 0.8615 0.3699 0.7551
O ×1 at 0.7049 0.7028 0.6069
O ×1 at 0.7988 0.7782 0.1333
O ×1 at 0.6024 0.7689 0.8949
O ×1 at 0.4734 0.6523 0.3907
O ×1 at 0.5142 0.4939 0.0851
O ×1 at 0.4313 0.9795 0.5569
O ×1 at 0.4789 0.1956 0.3413
O ×1 at 0.1754 0.6673 0.7203
O ×1 at 0.2787 0.3526 0.5588
O ×1 at 0.2662 0.1737 0.0804
O ×1 at 0.2324 0.8755 0.2348
O ×1 at 0.0502 0.7143 0.4528
Volume 204.4 Å³ per formula unit, formation energy -0.902 eV/atom